# Isostructural PtATe, A = Ge, Sn and Pb, P2_13 (No. 198) (computed, from a machine-learned potential, ±0.03 eV per atom)

| compound | a (Å) | volume per formula unit (Å³) | A–Pt distance (Å) | energy of formation (eV per formula unit) |
| --- | --- | --- | --- | --- |
| PtGeTe | 6.229 | 60.4 | 2.51 | -1.44 |
| PtSnTe | 6.463 | 67.5 | 2.66 | -1.70 |
| PtPbTe | 6.560 | 70.6 | 2.74 | -1.11 |


# Isostructural Pu2Q2In, Q = Ni, Pd and Pt, P4/mbm (No. 127) (±1.5 kcal/mol per atom)

Pu2Ni2In: a 7.308 Å; c 3.690 Å; volume per formula unit 98.5 Å³; formation energy −47 kcal/mol. Pu2Pd2In: a 7.534 Å; c 3.891 Å; volume per formula unit 110.4 Å³; formation energy −80 kcal/mol. Pu2Pt2In: a 7.602 Å; c 3.807 Å; volume per formula unit 110.0 Å³; formation energy −100 kcal/mol.


# Isostructural Pu2X2Sn, X = Ni, Pd and Pt, P4/mbm (No. 127)

compound,a (Å),c (Å),shortest distance from X (Å),energy of formation (kcal/mol)
Pu2Ni2Sn,7.186,3.794,2.51,-57
Pu2Pd2Sn,7.492,3.918,2.73,-88
Pu2Pt2Sn,7.580,3.823,2.77,-105


# Isostructural PuR, R = As, Sb and Bi, Pm-3m (No. 221) (±0.07 eV per atom)

compound	a (Å)	volume per formula unit (Å³)	R–Pu distance (Å)	formation energy from the elements (eV per formula unit)
PuAs	3.531	44.0	3.06	-2.34
PuSb	3.748	52.6	3.25	-1.77
PuBi	3.846	56.9	3.33	-1.35


# Isostructural Rb2AgGCl6, G = Al, In and Tl, Fm-3m (No. 225) (±3 kJ/mol per atom)

{"compound": "Rb2AgAlCl6", "a (Å)": "10.000", "volume per formula unit (Å³)": "250.0", "G–Cl distance (Å)": "2.32", "formation energy (kJ/mol)": "-1756"}
{"compound": "Rb2AgInCl6", "a (Å)": "10.310", "volume per formula unit (Å³)": "274.0", "G–Cl distance (Å)": "2.49", "formation energy (kJ/mol)": "-1574"}
{"compound": "Rb2AgTlCl6", "a (Å)": "10.393", "volume per formula unit (Å³)": "280.7", "G–Cl distance (Å)": "2.55", "formation energy (kJ/mol)": "-1357"}


# Isostructural Rb2AgLF6, L = Co, Rh and Ir, Fm-3m (No. 225) (±0.03 eV/atom)

Rb2AgCoF6: a 8.436 Å; volume per formula unit 150.1 Å³; L–F distance 1.84 Å; formation energy from the elements -2.343 eV/atom. Rb2AgRhF6: a 8.652 Å; volume per formula unit 161.9 Å³; L–F distance 1.97 Å; formation energy from the elements -2.195 eV/atom. Rb2AgIrF6: a 8.725 Å; volume per formula unit 166.1 Å³; L–F distance 2.00 Å; formation energy from the elements -2.093 eV/atom.